Reaction energies between solids at 0 K (computed, machine-learned potential)

Rb2Se + BaI2 ⟶ 2 RbI + BaSe   -157 ± 17 kJ/mol
3 CdO + Sc2Te3 ⟶ 3 CdTe + Sc2O3   -769 ± 30 kJ/mol
3 CaTe + Al2S3 ⟶ 3 CaS + Al2Te3   36 ± 30 kJ/mol